Reaction energies between solids at 0 K (calculated)

2 Na2Se + ZrI4 = 4 NaI + ZrSe2   -88 ± 8 kcal/mol
3 Na2Te + Nd2O3 = 3 Na2O + Nd2Te3   167 ± 10 kcal/mol
2 Li3N + 3 MgCl2 = 6 LiCl + Mg3N2   -151 ± 13 kcal/mol

Lowest-energy products of mixtures of solids, 0 K

Na2Se + Sn: no products of lower energy found
NaBr + Al: no products of lower energy found
ScF3 + Ta: no products of lower energy found
5 MnF4 + 4 V → 5 MnF2 + 2 VF2 + 2 VF3   -2931 ± 60 kJ/mol

Reaction energies between solids at 0 K

3 Na2Se + Nd2Te3 ⟶ 3 Na2Te + Nd2Se3   -96 ± 40 kJ/mol
MgCl2 + CaBr2 ⟶ MgBr2 + CaCl2   3 ± 4 kJ/mol
Rb2O + Ag2Te ⟶ Rb2Te + Ag2O   -17 ± 17 kJ/mol
3 MgCl2 + Sr3N2 ⟶ Mg3N2 + 3 SrCl2   -733 ± 50 kJ/mol
2 Rb2Te + HfCl4 ⟶ 4 RbCl + HfTe2   -349 ± 30 kJ/mol
BaSe + ZnCl2 ⟶ BaCl2 + ZnSe   -161 ± 14 kJ/mol
3 Ag2S + Lu2Te3 ⟶ 3 Ag2Te + Lu2S3   -376 ± 40 kJ/mol
3 BeF2 + Al2S3 ⟶ 3 BeS + 2 AlF3   -60 ± 30 kJ/mol
Ag2Se + MgI2 ⟶ 2 AgI + MgSe   -9 ± 17 kJ/mol
6 AgI + Nd2S3 ⟶ 3 Ag2S + 2 NdI3   265 ± 40 kJ/mol